## Crystal structures (calculated, ±0.05 eV/atom)

Eu3Bi
Space group P6_3/mmc (No. 194), 8 atoms in the conventional cell
Cell: a = 7.305 Å, c = 5.953 Å
Eu ×6 at 0.3447 0.1724 0.7500
Bi ×2 at 0.6667 0.3333 0.2500
Volume 137.6 Å³ per formula unit, formation energy -0.585 eV/atom
Same arrangement of atoms: YbAc3, MnAu3, Cs3K, Tc3Co

---

Eu5Bi3
Space group P6_3/mcm (No. 193), 16 atoms in the conventional cell
Cell: a = 9.555 Å, c = 7.135 Å
Eu ×4 at 0.3333 0.6667 0.0000
Eu ×6 at 0.7442 0.0000 0.7500
Bi ×6 at 0.3876 0.0000 0.7500
Volume 282.1 Å³ per formula unit, formation energy -1.076 eV/atom
Same arrangement of atoms: Y5Al3, Er5Ga3, Lu5Ge3, Ba5Bi3